## Relaxed crystal structures (computed, machine-learned potential, ±0.7 kcal/mol per atom)

BaRu6O12
Space group P-1 (No. 2), 76 atoms in the conventional cell
Cell: a = 9.329 Å, b = 9.684 Å, c = 9.810 Å, α = 90.02 °, β = 91.03 °, γ = 91.39 °
Ba ×2 at 0.8800 0.2512 0.7553; neighbours 12 O at 2.60–3.49 Å
Ba ×2 at 0.7124 0.7515 0.2551; neighbours 12 O at 2.60–3.50 Å
Ru ×2 at 0.4258 0.9069 0.9252; neighbours 6 O at 1.93–2.05 Å, 1 Ru at 2.67 Å
Ru ×2 at 0.2498 0.9133 0.6049; neighbours 6 O at 1.92–2.07 Å
Ru ×2 at 0.0749 0.5896 0.5748; neighbours 6 O at 1.94–2.06 Å, 1 Ru at 2.63 Å
Ru ×2 at 0.2497 0.5870 0.8952; neighbours 6 O at 1.91–2.06 Å
Ru ×2 at 0.5914 0.4063 0.4253; neighbours 6 O at 1.93–2.04 Å, 1 Ru at 2.66 Å
Ru ×2 at 0.2582 0.4094 0.4258; neighbours 6 O at 1.94–2.09 Å, 1 Ru at 2.66 Å
Ru ×2 at 0.0826 0.0867 0.3968; neighbours 6 O at 1.92–2.06 Å
Ru ×2 at 0.9173 0.5866 0.8968; neighbours 6 O at 1.92–2.07 Å
Ru ×2 at 0.5830 0.5850 0.8930; neighbours 6 O at 1.91–2.05 Å
Ru ×2 at 0.9092 0.0880 0.0744; neighbours 6 O at 1.95–2.09 Å, 1 Ru at 2.65 Å
Ru ×2 at 0.7586 0.9065 0.9252; neighbours 6 O at 1.93–2.05 Å, 1 Ru at 2.65 Å
Ru ×2 at 0.4166 0.0855 0.3934; neighbours 6 O at 1.90–2.04 Å
O ×2 at 0.2531 0.2095 0.4053; neighbours 3 Ru at 1.94–1.97 Å, 1 Ba at 3.36 Å
O ×2 at 0.0862 0.0541 0.6006; neighbours 3 Ru at 2.02–2.07 Å, 2 Ba at 2.97–3.15 Å
O ×2 at 0.7450 0.0807 0.1996; neighbours 3 Ru at 1.92–2.00 Å, 1 Ba at 3.24 Å
O ×2 at 0.5740 0.6116 0.4418; neighbours 3 Ru at 2.01–2.04 Å, 1 Ba at 2.62 Å
O ×2 at 0.9195 0.2107 0.4047; neighbours 3 Ru at 1.94–1.96 Å, 1 Ba at 3.49 Å
O ×2 at 0.4125 0.4502 0.9043; neighbours 3 Ru at 2.02–2.04 Å, 1 Ba at 2.73 Å
O ×2 at 0.0868 0.7115 0.9059; neighbours 3 Ru at 1.95–1.97 Å, 1 Ba at 3.35 Å
O ×2 at 0.4198 0.7087 0.9023; neighbours 3 Ru at 1.93–1.96 Å
O ×2 at 0.2424 0.6141 0.4426; neighbours 3 Ru at 2.00–2.06 Å, 1 Ba at 2.60 Å
O ×2 at 0.4087 0.1123 0.9425; neighbours 3 Ru at 2.01–2.05 Å, 1 Ba at 2.60 Å
O ×2 at 0.2471 0.2918 0.0963; neighbours 3 Ru at 1.93–1.96 Å, 1 Ba at 3.50 Å
O ×2 at 0.5811 0.9500 0.4040; neighbours 3 Ru at 2.02–2.04 Å, 1 Ba at 2.74 Å
O ×2 at 0.0783 0.0818 0.2008; neighbours 3 Ru at 1.92–1.99 Å, 1 Ba at 3.28 Å
O ×2 at 0.4134 0.7916 0.5978; neighbours 3 Ru at 1.93–1.96 Å
O ×2 at 0.7411 0.1111 0.9427; neighbours 3 Ru at 2.00–2.05 Å, 1 Ba at 2.63 Å
O ×2 at 0.9195 0.5537 0.1004; neighbours 3 Ru at 2.02–2.07 Å, 2 Ba at 2.97–3.16 Å
O ×2 at 0.2447 0.5815 0.7001; neighbours 3 Ru at 1.91–1.99 Å, 1 Ba at 3.29 Å
O ×2 at 0.0899 0.3836 0.5621; neighbours 3 Ru at 2.01–2.09 Å, 2 Ba at 2.89–3.01 Å
O ×2 at 0.0889 0.4188 0.2994; neighbours 3 Ru at 1.92–1.99 Å, 1 Ba at 3.25 Å
O ×2 at 0.7541 0.0497 0.5964; neighbours 3 Ru at 2.01–2.04 Å, 1 Ba at 2.73 Å
O ×2 at 0.2517 0.5503 0.0966; neighbours 3 Ru at 2.01–2.05 Å, 1 Ba at 2.74 Å
O ×2 at 0.0762 0.1182 0.9375; neighbours 3 Ru at 2.01–2.09 Å, 2 Ba at 2.86–3.01 Å
O ×2 at 0.4214 0.4154 0.3014; neighbours 3 Ru at 1.91–1.98 Å
O ×2 at 0.5894 0.9149 0.8008; neighbours 3 Ru at 1.90–1.98 Å
Volume 221.5 Å³ per formula unit, formation energy -560 kcal/mol

---

BaRuO3
Space group R-3m (No. 166), 45 atoms in the conventional cell
Cell: a = 5.723 Å, c = 21.515 Å
Ba ×6 at 0.0000 0.0000 0.7813; neighbours 12 O at 2.87–2.97 Å
Ba ×3 at 0.0000 0.0000 0.0000; neighbours 12 O at 2.86–2.91 Å
Ru ×6 at 0.6667 0.3333 0.9500; neighbours 6 O at 1.97–1.99 Å, 1 Ru at 2.51 Å
Ru ×3 at 0.6667 0.3333 0.8333; neighbours 6 O at 2.00 Å, 2 Ru at 2.51 Å
O ×18 at 0.8233 0.1767 0.8919; neighbours 2 Ru at 1.99 Å, 4 Ba at 2.87–2.96 Å
O ×9 at 0.5000 0.0000 0.0000; neighbours 2 Ru at 1.97 Å, 4 Ba at 2.86–2.97 Å
Volume 67.8 Å³ per formula unit, formation energy -230 kcal/mol
Same arrangement of atoms: BaMnO3, BaSiO3

---

Ba3SmRu2O9
Space group P6_3/mmc (No. 194), 30 atoms in the conventional cell
Cell: a = 5.889 Å, c = 14.580 Å
Ba ×4 at 0.6667 0.3333 0.0982; neighbours 12 O at 2.86–3.18 Å
Ba ×2 at 0.0000 0.0000 0.7500; neighbours 12 O at 2.95 Å
Sm ×2 at 0.0000 0.0000 0.0000; neighbours 6 O at 2.24 Å
Ru ×4 at 0.6667 0.3333 0.8353; neighbours 6 O at 1.93–2.02 Å, 1 Ru at 2.49 Å
O ×12 at 0.8228 0.6456 0.5904; neighbours 1 Ru at 1.93 Å, 1 Sm at 2.24 Å, 4 Ba at 2.95–3.18 Å
O ×6 at 0.9790 0.4895 0.7500; neighbours 2 Ru at 2.02 Å, 4 Ba at 2.86–2.95 Å
Volume 219.0 Å³ per formula unit, formation energy -847 kcal/mol
Same arrangement of atoms: Ba3InIr2O9, Ba3LuIr2O9, Ba3ErRu2O9, Ba3DyRu2O9

---

Ba3SrRu2O9
Space group C2/c (No. 15), 60 atoms in the conventional cell
Cell: a = 5.946 Å, b = 10.241 Å, c = 15.096 Å, β = 91.63 °
Ba ×8 at 0.4888 0.8354 0.3945; neighbours 11 O at 2.69–3.54 Å
Ba ×4 at 0.5000 0.4949 0.2500; neighbours 12 O at 2.68–3.43 Å
Sr ×4 at 0.5000 0.5000 0.0000; neighbours 6 O at 2.35–2.40 Å
Ru ×8 at 0.4785 0.1676 0.3398; neighbours 6 O at 1.87–2.07 Å, 1 Ru at 2.73 Å
O ×8 at 0.2239 0.0940 0.3909; neighbours 1 Ru at 1.88 Å, 1 Sr at 2.35 Å, 3 Ba at 2.68–3.08 Å
O ×8 at 0.4520 0.3270 0.3990; neighbours 1 Ru at 1.87 Å, 1 Sr at 2.35 Å, 4 Ba at 2.75–3.54 Å
O ×8 at 0.6812 0.0951 0.4234; neighbours 1 Ru at 1.87 Å, 1 Sr at 2.40 Å, 4 Ba at 2.92–3.43 Å
O ×4 at 0.5000 0.9848 0.7500; neighbours 2 Ru at 2.07 Å, 4 Ba at 2.86–2.98 Å
O ×8 at 0.2767 0.7606 0.7374; neighbours 2 Ru at 2.03–2.07 Å, 4 Ba at 2.69–3.12 Å
Volume 229.7 Å³ per formula unit, formation energy -782 kcal/mol